Relaxed crystal structures (computed, machine-learned potential, ±1.2 kcal/mol per atom)

### BiI3O9
Space group P2_1/c (No. 14), 52 atoms in the conventional cell
Cell: a = 8.829 Å, b = 5.900 Å, c = 16.627 Å, β = 114.59 °
Bi ×4 at 0.1500 0.7211 0.1044; neighbours 8 O at 2.38–2.61 Å
I ×4 at 0.5854 0.9016 0.2003; neighbours 3 O at 1.80–1.83 Å
I ×4 at 0.3556 0.3593 0.0212; neighbours 4 O at 1.83–2.38 Å
I ×4 at 0.0702 0.8167 0.8514; neighbours 3 O at 1.80–1.83 Å
O ×4 at 0.6591 0.1819 0.2452; neighbours 1 I at 1.82 Å, 1 Bi at 2.38 Å
O ×4 at 0.6664 0.9047 0.1171; neighbours 1 I at 1.80 Å
O ×4 at 0.3721 0.9968 0.1355; neighbours 1 I at 1.83 Å, 1 Bi at 2.43 Å
O ×4 at 0.4046 0.5250 0.1218; neighbours 1 I at 1.83 Å, 1 Bi at 2.44 Å
O ×4 at 0.1042 0.5891 0.4607; neighbours 1 I at 1.80 Å, 1 Bi at 2.51 Å
O ×4 at 0.9383 0.4433 0.2964; neighbours 1 I at 1.82 Å, 1 Bi at 2.47 Å
O ×4 at 0.9013 0.8872 0.3294; neighbours 1 I at 1.83 Å, 1 Bi at 2.39 Å
O ×4 at 0.1337 0.0992 0.4926; neighbours 1 I at 1.83 Å, 2 Bi at 2.45–2.61 Å
O ×4 at 0.3583 0.9151 0.4465; neighbours 2 I at 1.83–2.38 Å
Volume 196.9 Å³ per formula unit, formation energy -158 kcal/mol

### NaBaLaMnO6
Space group P1 (No. 1), 10 atoms in the conventional cell
Cell: a = 5.715 Å, b = 5.721 Å, c = 5.870 Å, α = 118.03 °, β = 90.52 °, γ = 118.91 °
Ba ×1 at 0.7351 0.5032 0.2549; neighbours 12 O at 2.71–3.42 Å
Na ×1 at 0.2364 0.4611 0.6699; neighbours 6 O at 2.40–2.68 Å
La ×1 at 0.9898 0.9957 0.9839; neighbours 6 O at 2.28–2.41 Å
Mn ×1 at 0.4725 0.9989 0.5141; neighbours 6 O at 1.73–1.95 Å
O ×1 at 0.2763 0.5443 0.2956; neighbours 1 Mn at 1.92 Å, 1 La at 2.34 Å, 1 Na at 2.45 Å, 2 Ba at 2.75–2.98 Å
O ×1 at 0.6655 0.4603 0.7343; neighbours 1 Mn at 1.95 Å, 1 La at 2.28 Å, 1 Na at 2.48 Å, 2 Ba at 2.95 Å
O ×1 at 0.2454 0.9864 0.3047; neighbours 1 Mn at 1.73 Å, 1 La at 2.41 Å, 1 Na at 2.58 Å, 2 Ba at 2.77–3.08 Å
O ×1 at 0.8122 0.0521 0.6618; neighbours 1 Mn at 1.94 Å, 1 La at 2.36 Å, 1 Na at 2.40 Å, 2 Ba at 2.71–3.41 Å
O ×1 at 0.3405 0.9693 0.7774; neighbours 1 Mn at 1.77 Å, 1 La at 2.38 Å, 1 Na at 2.41 Å, 2 Ba at 2.73–3.42 Å
O ×1 at 0.7262 0.0286 0.3032; neighbours 1 Mn at 1.91 Å, 1 La at 2.41 Å, 1 Na at 2.68 Å, 2 Ba at 2.84–2.91 Å
Volume 141.2 Å³ per formula unit, formation energy -511 kcal/mol

### LuMn6Sn4Ge2
Space group P6/mmm (No. 191), 13 atoms in the conventional cell
Cell: a = 5.335 Å, c = 8.643 Å
Lu ×1 at 0.0000 0.0000 0.0000; neighbours 2 Sn at 2.88 Å, 6 Ge at 3.08 Å, 12 Mn at 3.34 Å
Mn ×6 at 0.5000 0.0000 0.2332; neighbours 2 Ge at 2.54 Å, 4 Mn at 2.67 Å, 4 Sn at 2.77–2.81 Å, 2 Lu at 3.34 Å
Sn ×2 at 0.3333 0.6667 0.5000; neighbours 6 Mn at 2.77 Å, 9 Sn at 3.08–3.40 Å
Sn ×2 at 0.0000 0.0000 0.3338; neighbours 6 Mn at 2.81 Å, 7 Sn at 2.87–3.40 Å, 1 Lu at 2.88 Å
Ge ×2 at 0.3333 0.6667 0.0000; neighbours 6 Mn at 2.54 Å, 3 Lu at 3.08 Å
Volume 213.1 Å³ per formula unit, formation energy -87 kcal/mol
Same arrangement of atoms: TmMn6Ga2Sn4, TbMn6Sn4Ge2, HoFe6Sn4Ge2, ErFe6Sn4Ge2